Relaxed crystal structures (calculated, ±1.2 kcal/mol per atom)

Ca3In
Space group Fm-3m (No. 225), 16 atoms in the conventional cell
Cell: a = 8.032 Å
Ca ×8 at 0.7500 0.7500 0.2500
Ca ×4 at 0.0000 0.5000 0.0000
In ×4 at 0.5000 0.0000 0.5000
Volume 129.5 Å³ per formula unit, formation energy -19 kcal/mol
Same arrangement of atoms: Na3Cd, K3Mo, Au3Si, Rb3Tc

LiVH14P3O16
Space group P1 (No. 1), 70 atoms in the conventional cell
Cell: a = 7.427 Å, b = 8.897 Å, c = 10.812 Å, α = 71.38 °, β = 78.49 °, γ = 70.13 °
Li: neighbours 5 to 6 O at 1.96–2.40 Å
V: neighbours 6 O at 2.10–2.19 Å
P: neighbours 4 O at 1.48–1.61 Å
H: neighbours 1 O at 0.97–0.99 Å
O: neighbours 0 to 2 P at 1.48–1.61 Å, 0 to 1 V at 2.10–2.19 Å, 0 to 2 H at 0.97–0.99 Å, 0 to 2 Li at 1.96–2.40 Å
Volume 316.7 Å³ per formula unit, formation energy -1349 kcal/mol

Na6Mg3TiSi2S4O24
Space group P1 (No. 1), 120 atoms in the conventional cell
Cell: a = 8.804 Å, b = 8.807 Å, c = 21.478 Å, α = 89.84 °, β = 89.74 °, γ = 60.04 °
Na: neighbours 6 to 9 O at 2.23–3.03 Å
Mg: neighbours 6 O at 1.91–2.57 Å
Ti: neighbours 6 O at 1.78–2.23 Å
Si: neighbours 4 O at 1.58–1.72 Å
S: neighbours 4 O at 1.44–1.50 Å
O: neighbours 0 to 1 S at 1.44–1.50 Å, 0 to 1 Mg at 1.91–2.57 Å, 0 to 3 Na at 2.23–3.03 Å, 0 to 1 Si at 1.58–1.72 Å, 0 to 1 Ti at 1.78–2.23 Å
Volume 480.9 Å³ per formula unit, formation energy -2205 kcal/mol

B2C3N6
Space group C2/c (No. 15), 44 atoms in the conventional cell
Cell: a = 11.196 Å, b = 7.464 Å, c = 7.139 Å, β = 107.68 °
B ×8 at 0.3631 0.7108 0.4204
C ×4 at 0.5000 0.8009 0.7500
C ×8 at 0.7700 0.0818 0.8413
N ×8 at 0.5590 0.1853 0.4220
N ×8 at 0.8459 0.9758 0.9433
N ×8 at 0.2992 0.8003 0.2398
Volume 142.1 Å³ per formula unit, formation energy -4 kcal/mol

NdSi
Space group Pnma (No. 62), 8 atoms in the conventional cell
Cell: a = 8.139 Å, b = 3.916 Å, c = 5.847 Å
Nd ×4 at 0.1794 0.7500 0.8855
Si ×4 at 0.0349 0.7500 0.3791
Volume 46.6 Å³ per formula unit, formation energy -39 kcal/mol

CuCrHfS4
Space group P1 (No. 1), 28 atoms in the conventional cell
Cell: a = 6.132 Å, b = 7.203 Å, c = 11.526 Å, α = 89.66 °, β = 89.62 °, γ = 89.98 °
Hf ×1 at 0.6860 0.1995 0.7393
Hf ×1 at 0.3092 0.7025 0.2371
Hf ×1 at 0.8154 0.9624 0.0095
Hf ×1 at 0.1810 0.4525 0.5066
Cr ×1 at 0.8291 0.4465 0.2477
Cr ×1 at 0.1702 0.9481 0.7493
Cr ×1 at 0.8171 0.4543 0.9826
Cr ×1 at 0.1802 0.9511 0.4850
Cu ×1 at 0.8366 0.9635 0.2882
Cu ×1 at 0.7020 0.7508 0.7806
Cu ×1 at 0.1863 0.5350 0.7567
Cu ×1 at 0.3016 0.2584 0.2679
S ×1 at 0.0236 0.7246 0.8919
S ×1 at 0.6546 0.6735 0.1118
S ×1 at 0.9917 0.6916 0.3797
S ×1 at 0.3495 0.7362 0.6141
S ×1 at 0.3452 0.1713 0.6115
S ×1 at 0.9776 0.2228 0.3861
S ×1 at 0.6541 0.2405 0.1152
S ×1 at 0.0037 0.1944 0.8777
S ×1 at 0.4717 0.9707 0.3446
S ×1 at 0.8819 0.4629 0.6419
S ×1 at 0.5209 0.4657 0.8479
S ×1 at 0.1149 0.9689 0.1431
S ×1 at 0.1262 0.4538 0.1186
S ×1 at 0.4891 0.9741 0.8732
S ×1 at 0.8735 0.9480 0.6220
S ×1 at 0.5072 0.4767 0.3703
Volume 127.3 Å³ per formula unit, formation energy -163 kcal/mol